# Crystal structures (computed, machine-learned potential, ±1.2 kcal/mol per atom)

### Tm2Fe14B
Space group P4_2/mnm (No. 136), 68 atoms in the conventional cell
Cell: a = 8.681 Å, c = 11.860 Å
Tm ×4 at 0.8556 0.1444 0.0000; neighbours 1 B at 2.81 Å, 16 Fe at 3.02–3.33 Å, 3 Tm at 3.55–3.74 Å
Tm ×4 at 0.7320 0.7320 0.0000; neighbours 16 Fe at 2.98–3.16 Å, 2 B at 3.24 Å, 2 Tm at 3.74 Å
Fe ×16 at 0.3581 0.0371 0.1736; neighbours 10 Fe at 2.34–2.62 Å, 2 Tm at 2.98–3.19 Å
Fe ×16 at 0.5657 0.2245 0.1272; neighbours 1 B at 2.06 Å, 10 Fe at 2.43–3.02 Å, 2 Tm at 3.02 Å
Fe ×8 at 0.6828 0.6828 0.7540; neighbours 12 Fe at 2.60–2.76 Å, 2 Tm at 2.98–3.05 Å
Fe ×8 at 0.9028 0.9028 0.8015; neighbours 9 Fe at 2.34–2.76 Å, 3 Tm at 3.15–3.18 Å
Fe ×4 at 0.0000 0.0000 0.3843; neighbours 2 B at 2.07 Å, 9 Fe at 2.46–2.75 Å, 2 Tm at 3.16 Å
Fe ×4 at 0.5000 0.0000 0.0000; neighbours 8 Fe at 2.42–2.53 Å, 4 Tm at 3.08–3.33 Å
B ×4 at 0.6263 0.3737 0.0000; neighbours 6 Fe at 2.06 Å, 3 Tm at 2.81–3.24 Å
Volume 223.5 Å³ per formula unit, formation energy -29 kcal/mol
Same arrangement of atoms: Pr2Fe14B, Nd2Fe14B, Dy2Fe14B, La2Fe14B

### TmFe2B2
Space group I4/mmm (No. 139), 10 atoms in the conventional cell
Cell: a = 3.474 Å, c = 9.317 Å
Tm ×2 at 0.0000 0.0000 0.0000; neighbours 8 B at 2.65 Å, 8 Fe at 2.91 Å, 4 Tm at 3.47 Å
Fe ×4 at 0.0000 0.5000 0.2500; neighbours 4 B at 2.19 Å, 8 Fe at 2.46–3.47 Å, 4 Tm at 2.91 Å
B ×4 at 0.5000 0.5000 0.1062; neighbours 1 B at 1.98 Å, 4 Fe at 2.19 Å, 4 Tm at 2.65 Å
Volume 56.2 Å³ per formula unit, formation energy -48 kcal/mol
Same arrangement of atoms: ErFe2B2

# Crystal structure (±6 kJ/mol per atom)

U2Fe21B6
Space group Fm-3m (No. 225), 116 atoms in the conventional cell
Cell: a = 10.775 Å
U ×8 at 0.2500 0.7500 0.2500; neighbours 16 Fe at 2.48–2.96 Å
Fe ×48 at 0.0000 0.6698 0.1698; neighbours 2 B at 2.15 Å, 10 Fe at 2.45–2.68 Å, 2 U at 2.96 Å
Fe ×32 at 0.3828 0.8828 0.3828; neighbours 3 B at 2.14 Å, 1 U at 2.48 Å, 9 Fe at 2.53–2.68 Å
Fe ×4 at 0.0000 0.0000 0.5000; neighbours 12 Fe at 2.59 Å
B ×24 at 0.2741 0.0000 0.5000; neighbours 8 Fe at 2.14 Å
Volume 312.7 Å³ per formula unit, formation energy -430 kJ/mol